Relaxed crystal structure (calculated, ±5 kJ/mol per atom)

CeMn8Fe4
Space group I4/mmm (No. 139), 26 atoms in the conventional cell
Cell: a = 8.524 Å, c = 4.731 Å
Ce ×2 at 0.0000 0.0000 0.0000; neighbours 16 Mn at 3.08–3.24 Å, 4 Fe at 3.09 Å, 2 Ce at 4.73 Å
Mn ×8 at 0.2500 0.2500 0.7500; neighbours 6 Mn at 2.37–2.44 Å, 4 Fe at 2.62 Å, 2 Ce at 3.24 Å
Mn ×8 at 0.5000 0.2694 0.0000; neighbours 6 Mn at 2.44–2.78 Å, 4 Fe at 2.58–2.62 Å, 2 Ce at 3.08 Å
Fe ×8 at 0.5000 0.8620 0.5000; neighbours 5 Fe at 2.35–2.89 Å, 8 Mn at 2.58–2.62 Å, 1 Ce at 3.09 Å
Volume 171.9 Å³ per formula unit, formation energy 88 kJ/mol
Same arrangement of atoms: SmMn8Ni4


Relaxed crystal structures (±0.03 eV/atom)

### Tl5CeFe2N12O24
Space group Pn-3 (No. 201), 88 atoms in the conventional cell
Cell: a = 10.418 Å
Ce ×2; neighbours 12 O at 2.73 Å
Tl ×4; neighbours 12 O at 2.84–2.87 Å
Tl ×6; neighbours 8 O at 2.98–3.07 Å
Fe ×4; neighbours 6 N at 1.92 Å
N ×24; neighbours 2 O at 1.25–1.27 Å, 1 Fe at 1.92 Å
O ×24; neighbours 1 N at 1.25 Å, 3 Tl at 2.87–3.07 Å
O ×24; neighbours 1 N at 1.27 Å, 1 Ce at 2.73 Å, 1 Tl at 2.84 Å
Volume 565.4 Å³ per formula unit, formation energy -0.557 eV/atom

---

### Na2CeFeO6
Space group Fm-3m (No. 225), 40 atoms in the conventional cell
Cell: a = 8.011 Å
Na ×8; neighbours 12 O at 2.84 Å
Ce ×4; neighbours 6 O at 2.18 Å
Fe ×4; neighbours 6 O at 1.83 Å
O ×24; neighbours 1 Fe at 1.83 Å, 1 Ce at 2.18 Å, 4 Na at 2.84 Å
Volume 128.5 Å³ per formula unit, formation energy -1.854 eV/atom